# Crystal structures (computed, ±0.9 kcal/mol per atom)

### NaPaO3
Space group Pm-3m (No. 221), 5 atoms in the conventional cell
Cell: a = 4.316 Å
Na ×1 at 0.0000 0.0000 0.0000
Pa ×1 at 0.5000 0.5000 0.5000; neighbours 6 O at 2.16 Å
O ×3 at 0.5000 0.5000 0.0000; neighbours 2 Pa at 2.16 Å
Volume 80.4 Å³ per formula unit, formation energy -377 kcal/mol

---

### Na4PbO4
Space group P-1 (No. 2), 18 atoms in the conventional cell
Cell: a = 5.921 Å, b = 5.925 Å, c = 8.942 Å, α = 70.97 °, β = 82.59 °, γ = 68.73 °
Na ×2 at 0.2479 0.2521 0.0053; neighbours 4 O at 2.30–2.38 Å
Na ×2 at 0.7465 0.5648 0.4084; neighbours 5 O at 2.36–2.60 Å
Na ×2 at 0.7359 0.9813 0.5672; neighbours 5 O at 2.32–2.55 Å
Na ×2 at 0.7204 0.1123 0.2039; neighbours 4 O at 2.28–2.33 Å
Pb ×2 at 0.2753 0.6609 0.2299; neighbours 4 O at 2.03–2.07 Å
O ×2 at 0.4883 0.8825 0.1958; neighbours 1 Pb at 2.06 Å, 5 Na at 2.28–2.55 Å
O ×2 at 0.5165 0.6845 0.6235; neighbours 1 Pb at 2.06 Å, 5 Na at 2.29–2.60 Å
O ×2 at 0.0094 0.8003 0.3840; neighbours 1 Pb at 2.07 Å, 5 Na at 2.33–2.47 Å
O ×2 at 0.1586 0.6517 0.0285; neighbours 1 Pb at 2.03 Å, 3 Na at 2.29–2.31 Å
Volume 138.2 Å³ per formula unit, formation energy -308 kcal/mol